# Relaxed crystal structure (calculated, ±0.03 eV/atom)

### YVO3
Space group P6_3cm (No. 185), 30 atoms in the conventional cell
Cell: a = 6.016 Å, c = 11.893 Å
Y ×4 at 0.3333 0.6667 0.7299; neighbours 7 O at 2.23–2.45 Å
Y ×2 at 0.0000 0.0000 0.2746; neighbours 7 O at 2.24–2.46 Å
V ×6 at 0.0000 0.3354 0.9981; neighbours 5 O at 1.90–2.03 Å
O ×4 at 0.3333 0.6667 0.5239; neighbours 3 V at 2.02 Å, 1 Y at 2.45 Å
O ×2 at 0.0000 0.0000 0.4811; neighbours 3 V at 2.03 Å, 1 Y at 2.46 Å
O ×6 at 0.0000 0.6377 0.3393; neighbours 1 V at 1.90 Å, 3 Y at 2.31 Å
O ×6 at 0.0000 0.6953 0.6664; neighbours 1 V at 2.01 Å, 3 Y at 2.23 Å
Volume 62.1 Å³ per formula unit, formation energy -3.200 eV/atom